Mixtures of solids and their lowest-energy products at 0 K (calculated, from a machine-learned potential)

TmCl3 + Al: no products of lower energy found

2 GeS2 + 4 Pd ⟶ Pd2Ge + PdS + PdGeS3
Formation energies (kJ/mol): GeS2 -128; Pd 0; Pd2Ge -177; PdS -85; PdGeS3 -216.
ΔE = 1×(-177) + 1×(-85) + 1×(-216) − 2×(-128) − 4×(0) = -222 ± 30 kJ/mol

InF3 + AsF3: no products of lower energy found

2 TmCl3 + 3 Eu ⟶ 2 Tm + 3 EuCl2
Formation energies (kcal/mol): TmCl3 -239.6978; Eu 0.0000; Tm 0.0000; EuCl2 -197.3005.
ΔE = 2×(0.0000) + 3×(-197.3005) − 2×(-239.6978) − 3×(0.0000) ≈ -113 ± 5 kcal/mol

3 P2S5 + 10 Nd ⟶ 6 P + 5 Nd2S3
Formation energies (kcal/mol): P2S5 -32; Nd 0; P 0; Nd2S3 -279.
ΔE = 6×(0) + 5×(-279) − 3×(-32) − 10×(0) = -1299 ± 20 kcal/mol

Sm2Se3 + Cu: no products of lower energy found

AlF3 + Tl: no products of lower energy found

Bi2S3 + US3: no products of lower energy found

Cr2O3 + 3 Mg ⟶ 2 Cr + 3 MgO
Formation energies (kcal/mol): Cr2O3 -270.9; Mg 0.0; Cr 0.0; MgO -144.3.
ΔE = 2×(0.0) + 3×(-144.3) − 1×(-270.9) − 3×(0.0) ≈ -162 ± 4 kcal/mol

PbTe + Cu: no products of lower energy found

Ce2O3 + 9 Mg ⟶ 2 Mg3Ce + 3 MgO
Formation energies (kcal/mol): Ce2O3 -432.6; Mg 0.0; Mg3Ce -12.5; MgO -144.3.
ΔE = 2×(-12.5) + 3×(-144.3) − 1×(-432.6) − 9×(0.0) ≈ -25 ± 6 kcal/mol